Relaxed crystal structures (calculated, machine-learned potential, ±0.05 eV per atom)

Li3Fe8B8O24
Space group P1 (No. 1), 43 atoms in the conventional cell
Cell: a = 5.143 Å, b = 8.972 Å, c = 11.075 Å, α = 113.42 °, β = 102.65 °, γ = 90.76 °
Li ×1 at 0.9712 0.6450 0.6308; neighbours 4 O at 1.89–2.06 Å
Li ×1 at 0.5253 0.8464 0.3422; neighbours 4 O at 1.85–2.06 Å
Li ×1 at 0.7654 0.1051 0.8748; neighbours 5 O at 1.96–2.34 Å
Fe ×1 at 0.9885 0.9812 0.6207; neighbours 5 O at 1.88–2.03 Å
Fe ×1 at 0.7300 0.0590 0.1212; neighbours 5 O at 1.88–2.11 Å
Fe ×1 at 0.5185 0.5145 0.3664; neighbours 5 O at 1.88–2.14 Å
Fe ×1 at 0.7627 0.4446 0.8748; neighbours 5 O at 1.90–2.01 Å
Fe ×1 at 0.2375 0.5528 0.1240; neighbours 5 O at 1.87–2.12 Å
Fe ×1 at 0.4632 0.4639 0.6185; neighbours 5 O at 1.87–2.11 Å
Fe ×1 at 0.0495 0.0390 0.3709; neighbours 5 O at 1.91–2.17 Å
Fe ×1 at 0.2461 0.9210 0.8738; neighbours 5 O at 1.89–2.27 Å
B ×1 at 0.9686 0.3172 0.6238; neighbours 3 O at 1.35–1.39 Å
B ×1 at 0.7444 0.7318 0.1257; neighbours 3 O at 1.35–1.39 Å
B ×1 at 0.5464 0.1843 0.3723; neighbours 3 O at 1.35–1.39 Å
B ×1 at 0.7422 0.7575 0.8590; neighbours 3 O at 1.34–1.40 Å
B ×1 at 0.4814 0.8048 0.6230; neighbours 3 O at 1.35–1.39 Å
B ×1 at 0.2168 0.2195 0.1133; neighbours 3 O at 1.35–1.39 Å
B ×1 at 0.0207 0.6960 0.3778; neighbours 3 O at 1.34–1.40 Å
B ×1 at 0.2692 0.2655 0.8713; neighbours 3 O at 1.36–1.39 Å
O ×1 at 0.9456 0.2005 0.0868; neighbours 1 B at 1.35 Å, 1 Fe at 1.88 Å, 1 Li at 2.13 Å
O ×1 at 0.8762 0.8817 0.1589; neighbours 1 B at 1.37 Å, 2 Fe at 1.92–2.17 Å
O ×1 at 0.8701 0.5935 0.0693; neighbours 1 B at 1.39 Å, 2 Fe at 1.94–1.98 Å
O ×1 at 0.8822 0.5713 0.3820; neighbours 1 B at 1.34 Å, 1 Fe at 1.88 Å
O ×1 at 0.9296 0.8511 0.4176; neighbours 1 B at 1.40 Å, 2 Fe at 2.03–2.07 Å, 1 Li at 2.06 Å
O ×1 at 0.7681 0.1723 0.3190; neighbours 1 B at 1.38 Å, 2 Fe at 1.98–2.02 Å
O ×1 at 0.7412 0.3423 0.6748; neighbours 1 B at 1.39 Å, 2 Fe at 1.95–2.01 Å
O ×1 at 0.5028 0.7161 0.1515; neighbours 1 B at 1.35 Å, 1 Fe at 1.87 Å, 1 Li at 1.94 Å
O ×1 at 0.3560 0.3743 0.1688; neighbours 1 B at 1.39 Å, 2 Fe at 1.93–2.01 Å
O ×1 at 0.5617 0.6480 0.5794; neighbours 1 B at 1.39 Å, 2 Fe at 1.95–2.14 Å, 1 Li at 2.06 Å
O ×1 at 0.6490 0.9342 0.6428; neighbours 1 B at 1.35 Å, 1 Fe at 1.88 Å, 1 Li at 2.34 Å
O ×1 at 0.3560 0.0850 0.0775; neighbours 1 B at 1.38 Å, 2 Fe at 1.92–2.09 Å
O ×1 at 0.6428 0.9070 0.9114; neighbours 1 B at 1.39 Å, 2 Fe at 2.01–2.11 Å, 1 Li at 2.09 Å
O ×1 at 0.4243 0.0535 0.3772; neighbours 1 B at 1.35 Å, 1 Li at 1.85 Å, 1 Fe at 1.91 Å
O ×1 at 0.4557 0.3367 0.4243; neighbours 1 B at 1.39 Å, 2 Fe at 1.98 Å
O ×1 at 0.5819 0.6133 0.8281; neighbours 1 B at 1.40 Å, 2 Fe at 1.97–2.11 Å
O ×1 at 0.5328 0.2752 0.8717; neighbours 1 B at 1.36 Å, 1 Fe at 1.90 Å, 1 Li at 1.96 Å
O ×1 at 0.2598 0.6769 0.3346; neighbours 1 B at 1.40 Å, 1 Li at 1.99 Å, 2 Fe at 2.07–2.12 Å
O ×1 at 0.2297 0.8233 0.6486; neighbours 1 B at 1.38 Å, 2 Fe at 1.97–2.27 Å, 1 Li at 1.99 Å
O ×1 at 0.0544 0.1652 0.5810; neighbours 1 B at 1.37 Å, 2 Fe at 1.91–2.14 Å
O ×1 at 0.1000 0.4429 0.6151; neighbours 1 B at 1.35 Å, 1 Fe at 1.87 Å, 1 Li at 1.89 Å
O ×1 at 0.1422 0.4047 0.9209; neighbours 1 B at 1.39 Å, 2 Fe at 1.98–2.05 Å
O ×1 at 0.1177 0.1151 0.8238; neighbours 1 B at 1.39 Å, 1 Li at 2.02 Å, 2 Fe at 2.03–2.10 Å
O ×1 at 0.9829 0.7461 0.8295; neighbours 1 B at 1.34 Å, 1 Fe at 1.89 Å, 1 Li at 2.01 Å
Volume 454.7 Å³ per formula unit, formation energy -93.05 eV per formula unit

---

MgMn4H2O8
Space group P1 (No. 1), 15 atoms in the conventional cell
Cell: a = 2.944 Å, b = 5.145 Å, c = 9.444 Å, α = 91.80 °, β = 92.73 °, γ = 91.29 °
Mg ×1 at 0.2028 0.9499 0.4054; neighbours 6 O at 1.99–2.14 Å
Mn ×1 at 0.6992 0.4356 0.3441; neighbours 6 O at 1.93–2.52 Å
Mn ×1 at 0.7471 0.0729 0.8678; neighbours 6 O at 1.81–2.02 Å
Mn ×1 at 0.2383 0.5386 0.6650; neighbours 6 O at 2.02–2.44 Å
Mn ×1 at 0.2429 0.9000 0.1232; neighbours 6 O at 1.90–2.27 Å
H ×1 at 0.7799 0.9232 0.6072; neighbours 1 O at 0.97 Å
H ×1 at 0.7824 0.5949 0.9366; neighbours 1 O at 0.99 Å
O ×1 at 0.7147 0.8039 0.5263; neighbours 1 H at 0.97 Å, 2 Mg at 2.02 Å, 3 Mn at 2.40–2.52 Å
O ×1 at 0.7649 0.7599 0.9924; neighbours 1 H at 0.99 Å, 3 Mn at 1.94–2.14 Å
O ×1 at 0.2120 0.3245 0.4648; neighbours 3 Mn at 1.96–2.16 Å, 1 Mg at 1.99 Å
O ×1 at 0.2655 0.1746 0.9935; neighbours 3 Mn at 1.90–1.96 Å
O ×1 at 0.6816 0.0586 0.2552; neighbours 3 Mn at 1.90–2.27 Å, 2 Mg at 2.13 Å
O ×1 at 0.7484 0.3828 0.7818; neighbours 3 Mn at 1.81–2.02 Å
O ×1 at 0.2233 0.9289 0.7622; neighbours 3 Mn at 1.91–2.18 Å
O ×1 at 0.1970 0.6239 0.2624; neighbours 3 Mn at 1.93–1.97 Å, 1 Mg at 2.12 Å
Volume 142.8 Å³ per formula unit, formation energy -28.71 eV per formula unit

---

CaNbO3
Space group Pnma (No. 62), 20 atoms in the conventional cell
Cell: a = 5.631 Å, b = 7.845 Å, c = 5.480 Å
Ca ×4 at 0.0515 0.7500 0.5102; neighbours 8 O at 2.36–2.73 Å
Nb ×4 at 0.0000 0.5000 0.0000; neighbours 6 O at 2.02–2.04 Å
O ×8 at 0.2053 0.0453 0.2993; neighbours 2 Nb at 2.02–2.04 Å, 3 Ca at 2.40–2.73 Å
O ×4 at 0.9741 0.7500 0.0862; neighbours 2 Nb at 2.02 Å, 2 Ca at 2.36–2.44 Å
Volume 60.5 Å³ per formula unit, formation energy -15.30 eV per formula unit

---

Pd3S
Space group Imm2 (No. 44), 8 atoms in the conventional cell
Cell: a = 3.168 Å, b = 7.980 Å, c = 4.654 Å
Pd ×4 at 0.0000 0.7949 0.4605; neighbours 3 S at 2.37–2.89 Å
Pd ×2 at 0.5000 0.5000 0.4783; neighbours 2 S at 2.37 Å
S ×2 at 0.5000 0.0000 0.6007; neighbours 8 Pd at 2.37–2.89 Å
Volume 58.8 Å³ per formula unit, formation energy -0.36 eV per formula unit

---

CaC2N2O2
Space group R3c (No. 161), 126 atoms in the conventional cell
Cell: a = 11.484 Å, c = 11.937 Å
Ca ×18 at 0.3074 0.9802 0.9409; neighbours 6 O at 2.36–2.92 Å, 2 N at 2.45 Å
C ×18 at 0.6224 0.4198 0.8242; neighbours 1 O at 1.28 Å, 2 N at 1.34 Å
C ×18 at 0.5609 0.3498 0.5834; neighbours 1 O at 1.29 Å, 2 N at 1.34 Å
N ×18 at 0.7559 0.4689 0.8254; neighbours 2 C at 1.34 Å, 1 Ca at 2.45 Å
N ×18 at 0.6838 0.4600 0.5823; neighbours 2 C at 1.34 Å, 1 Ca at 2.45 Å
O ×18 at 0.5751 0.5001 0.8190; neighbours 1 C at 1.28 Å, 3 Ca at 2.40–2.92 Å
O ×18 at 0.4602 0.3700 0.5892; neighbours 1 C at 1.29 Å, 3 Ca at 2.36–2.80 Å
Volume 75.7 Å³ per formula unit, formation energy -9.39 eV per formula unit

---

Dy2Fe17H3
Space group P6_3/mmc (No. 194), 44 atoms in the conventional cell
Cell: a = 8.545 Å, c = 8.263 Å
Dy ×2 at 0.3333 0.6667 0.7500; neighbours 3 H at 2.49 Å, 20 Fe at 2.94–3.22 Å
Dy ×2 at 0.0000 0.0000 0.7500; neighbours 3 H at 2.44 Å, 12 Fe at 3.04–3.12 Å
Fe ×12 at 0.3776 0.0489 0.7500; neighbours 1 H at 1.82 Å, 10 Fe at 2.39–2.72 Å, 2 Dy at 3.04–3.09 Å
Fe ×4 at 0.3333 0.6667 0.1059; neighbours 13 Fe at 2.38–2.72 Å, 1 Dy at 2.94 Å
Fe ×12 at 0.1663 0.3326 0.5172; neighbours 1 H at 1.92 Å, 9 Fe at 2.47–2.67 Å, 2 Dy at 3.12 Å
Fe ×6 at 0.5000 0.0000 0.5000; neighbours 10 Fe at 2.44–2.62 Å, 2 Dy at 3.22 Å
H ×6 at 0.1650 0.3299 0.7500; neighbours 4 Fe at 1.82–1.92 Å, 2 Dy at 2.44–2.49 Å
Volume 261.3 Å³ per formula unit, formation energy -0.73 eV per formula unit

---

SrBrF
Space group P4/nmm (No. 129), 6 atoms in the conventional cell
Cell: a = 4.181 Å, c = 7.318 Å
Sr ×2; neighbours 4 F at 2.49 Å, 6 Br at 3.20–3.94 Å
Br ×2; neighbours 6 Sr at 3.20–3.94 Å
F ×2; neighbours 4 Sr at 2.49 Å
Volume 64.0 Å³ per formula unit, formation energy -10.24 eV per formula unit
Same arrangement of atoms: AcBrO, ErClO, EuClO

---

KSm2N7
Space group P2_1 (No. 4), 40 atoms in the conventional cell
Cell: a = 12.166 Å, b = 3.894 Å, c = 14.679 Å, β = 108.27 °
K ×2; neighbours 9 N at 2.83–3.40 Å
K ×2; neighbours 9 N at 2.83–3.50 Å
Sm ×2; neighbours 7 N at 2.26–3.25 Å
Sm ×2; neighbours 9 N at 2.33–2.74 Å
Sm ×2; neighbours 7 N at 2.26–3.28 Å
Sm ×2; neighbours 9 N at 2.33–2.96 Å
N ×2; neighbours 1 N at 1.33 Å, 3 Sm at 2.43–2.52 Å, 2 K at 2.91–3.25 Å
N ×2; neighbours 1 N at 1.40 Å, 3 Sm at 2.42–2.44 Å, 2 K at 2.91–3.27 Å
N ×2; neighbours 1 N at 1.11 Å, 2 K at 2.87–3.12 Å, 1 Sm at 3.25 Å
N ×2; neighbours 1 N at 1.14 Å, 1 Sm at 2.74 Å, 1 K at 2.96 Å
N ×2; neighbours 1 N at 1.11 Å, 2 K at 2.83–3.14 Å, 1 Sm at 3.28 Å
N ×2; neighbours 1 N at 1.11 Å, 1 Sm at 2.96 Å, 1 K at 3.01 Å
N ×2; neighbours 3 Sm at 2.26–2.36 Å, 1 K at 2.83 Å
N ×2; neighbours 1 N at 1.33 Å, 3 Sm at 2.33–2.40 Å, 2 K at 3.05–3.40 Å
N ×2; neighbours 3 Sm at 2.26–2.37 Å, 1 K at 2.86 Å
N ×2; neighbours 1 N at 1.40 Å, 3 Sm at 2.33–2.35 Å, 2 K at 3.10–3.46 Å
N ×2; neighbours 1 N at 1.11 Å, 3 Sm at 2.54–3.13 Å
N ×2; neighbours 1 N at 1.14 Å, 2 Sm at 2.47–2.69 Å, 1 K at 3.35 Å
N ×2; neighbours 1 N at 1.11 Å, 3 Sm at 2.58–3.18 Å
N ×2; neighbours 1 N at 1.11 Å, 2 Sm at 2.60–2.90 Å, 1 K at 3.50 Å
Volume 165.1 Å³ per formula unit, formation energy -3.30 eV per formula unit